Crystal structures (calculated, from a machine-learned potential, ±3 kJ/mol per atom)

K2TlGaCl6
Space group Fm-3m (No. 225), 40 atoms in the conventional cell
Cell: a = 10.575 Å
K ×8 at 0.2500 0.7500 0.2500; neighbours 12 Cl at 3.75 Å
Tl ×4 at 0.5000 0.5000 0.5000; neighbours 6 Cl at 2.94 Å
Ga ×4 at 0.0000 0.0000 0.0000; neighbours 6 Cl at 2.35 Å
Cl ×24 at 0.2219 0.0000 0.0000; neighbours 1 Ga at 2.35 Å, 1 Tl at 2.94 Å, 4 K at 3.75 Å
Volume 295.7 Å³ per formula unit, formation energy −1546 kJ/mol
Same arrangement of atoms: K2AgVF6, K2TlGaBr6, Sr2EuSbO6, Rb2NaInF6

Li4Ga3Si3ClO12
Space group P-43n (No. 218), 46 atoms in the conventional cell
Cell: a = 8.463 Å
Li ×8 at 0.8294 0.8294 0.1706; neighbours 3 O at 1.99 Å, 1 Cl at 2.50 Å
Ga ×6 at 0.0000 0.7500 0.5000; neighbours 4 O at 1.82 Å
Si ×6 at 0.0000 0.5000 0.2500; neighbours 4 O at 1.62 Å
Cl ×2 at 0.0000 0.0000 0.0000; neighbours 4 Li at 2.50 Å
O ×24 at 0.1000 0.6259 0.3549; neighbours 1 Si at 1.62 Å, 1 Ga at 1.82 Å, 1 Li at 1.99 Å
Volume 303.0 Å³ per formula unit, formation energy −5979 kJ/mol
Same arrangement of atoms: Li4Al3Ge3BrO12, Li4Be3As3BrO12, Be3Fe4Si3SO12, Li4Al3Ge3ClO12

Ga2N5S5Cl7
Space group P2_1/c (No. 14), 76 atoms in the conventional cell
Cell: a = 8.249 Å, b = 12.807 Å, c = 17.772 Å, β = 114.03 °
Ga ×4 at 0.9388 0.3208 0.8583; neighbours 4 Cl at 2.14–2.30 Å
Ga ×4 at 0.2355 0.7470 0.9842; neighbours 4 Cl at 2.14–2.33 Å
S ×4 at 0.3493 0.9957 0.8752; neighbours 2 N at 1.56–1.57 Å
S ×4 at 0.5763 0.0638 0.6804; neighbours 2 N at 1.56–1.58 Å
S ×4 at 0.7012 0.6232 0.7684; neighbours 2 N at 1.56–1.58 Å
S ×4 at 0.2033 0.0850 0.1954; neighbours 2 N at 1.56 Å
S ×4 at 0.6599 0.8455 0.9319; neighbours 2 N at 1.56 Å
N ×4 at 0.5974 0.6226 0.8262; neighbours 2 S at 1.58 Å
N ×4 at 0.2341 0.1375 0.1222; neighbours 2 S at 1.56–1.57 Å
N ×4 at 0.3531 0.0041 0.2400; neighbours 2 S at 1.56 Å
N ×4 at 0.5116 0.4079 0.5798; neighbours 2 S at 1.56 Å
N ×4 at 0.3860 0.4569 0.3030; neighbours 2 S at 1.56 Å
Cl ×4 at 0.5137 0.1693 0.4595; neighbours 1 Ga at 2.14 Å
Cl ×4 at 0.2128 0.8973 0.0328; neighbours 1 Ga at 2.15 Å
Cl ×4 at 0.3432 0.6883 0.2098; neighbours 1 Ga at 2.14 Å
Cl ×4 at 0.0246 0.6477 0.0081; neighbours 2 Ga at 2.30–2.33 Å
Cl ×4 at 0.8711 0.2574 0.1482; neighbours 1 Ga at 2.15 Å
Cl ×4 at 0.9294 0.8228 0.1446; neighbours 1 Ga at 2.15 Å
Cl ×4 at 0.9398 0.9596 0.6646; neighbours 1 Ga at 2.16 Å
Volume 428.7 Å³ per formula unit, formation energy −484 kJ/mol